Crystal structure (calculated, machine-learned potential, ±1.2 kcal/mol per atom)

Tb3Mn3Ga2Ge
Space group P-6 (No. 174), 9 atoms in the conventional cell
Cell: a = 7.069 Å, c = 4.229 Å
Tb ×3 at 0.5798 0.9996 0.5000; neighbours 3 Ga at 2.97–2.99 Å, 2 Ge at 2.99 Å, 6 Mn at 3.21–3.34 Å, 6 Tb at 3.66–4.23 Å
Mn ×3 at 0.2372 0.9983 0.0000; neighbours 3 Ga at 2.70–2.76 Å, 1 Ge at 2.75 Å, 2 Mn at 2.91 Å, 6 Tb at 3.21–3.34 Å
Ga ×1 at 0.6667 0.3333 0.0000; neighbours 3 Mn at 2.76 Å, 6 Tb at 2.99 Å
Ga ×1 at 0.0000 0.0000 0.5000; neighbours 6 Mn at 2.70 Å, 3 Tb at 2.97 Å
Ge ×1 at 0.3333 0.6667 0.0000; neighbours 3 Mn at 2.75 Å, 6 Tb at 2.99 Å
Volume 183.0 Å³ per formula unit, formation energy -113 kcal/mol